## BaLa3 polymorphs (computed, from a machine-learned potential, ±0.6 kcal/mol)

1) P6_3/mmc, 165.9 Å³ per formula unit, relative energy 0.0 kcal/mol
   Ba: 12 La at 3.89–3.93 Å
   La: 8 La at 3.78–4.09 Å, 4 Ba at 3.89–3.93 Å

2) Pm-3m, 162.6 Å³ per formula unit, relative energy 0.2 kcal/mol
   Ba: 12 La at 3.86 Å
   La: 4 Ba at 3.86 Å, 8 La at 3.86 Å

## BaLa3Cr3TiO12 polymorphs (±3 kcal/mol)

a) Pmmm, 235.2 Å³ per formula unit, energy above the lowest 10.0 kcal/mol; a = 3.888 Å, b = 5.522 Å, c = 10.954 Å
   Ba: 12 O at 2.76–2.86 Å
   La: 12 O at 2.62–2.81 Å
   Ti: 6 O at 1.93 Å
   Cr: 6 O at 1.93–1.97 Å
   O: 0 to 2 Cr at 1.93–1.97 Å, 2 to 4 La at 2.62–2.81 Å, 0 to 2 Ti at 1.93 Å, 0 to 2 Ba at 2.76–2.86 Å
b) Pmma, 236.6 Å³ per formula unit, energy above the lowest 0.0 kcal/mol; a = 7.764 Å, b = 10.940 Å, c = 5.572 Å
   Ba: 12 O at 2.63–2.95 Å
   La: 12 O at 2.42–3.16 Å
   Ti: 6 O at 1.95 Å
   Cr: 6 O at 1.96–1.99 Å
   O: 0 to 2 Ti at 1.95 Å, 0 to 2 Cr at 1.96–1.99 Å, 2 to 4 La at 2.42–3.16 Å, 0 to 2 Ba at 2.63–2.95 Å